Crystal structures of Pb3P2O8 (calculated, machine-learned potential, ±2 kcal/mol)

A) R-3m, 172.0 Å³ per formula unit, relative energy 4.1 kcal/mol; a = 5.443 Å, c = 20.113 Å
   P: 4 O at 1.54 Å
   Pb: 6 to 10 O at 2.32–2.88 Å
   O: 1 P at 1.54 Å, 1 to 4 Pb at 2.32–2.88 Å

B) Pc, 196.1 Å³ per formula unit, relative energy 3.9 kcal/mol; a = 9.733 Å, b = 7.163 Å, c = 19.485 Å, β = 120.0 °
   P: 4 O at 1.52–1.55 Å
   Pb: 6 to 9 O at 2.20–3.05 Å
   O: 1 P at 1.52–1.55 Å, 2 to 3 Pb at 2.20–3.05 Å

C) C2/c, 180.0 Å³ per formula unit, relative energy 0.6 kcal/mol; a = 13.687 Å, b = 5.790 Å, c = 9.285 Å, β = 101.9 °
   P: 4 O at 1.53–1.55 Å
   Pb: 7 to 10 O at 2.34–3.02 Å
   O: 1 P at 1.53–1.55 Å, 3 Pb at 2.34–3.02 Å

D) P3, 195.4 Å³ per formula unit, relative energy 4.0 kcal/mol; a = 9.730 Å, c = 7.149 Å
   P: 4 O at 1.52–1.56 Å
   Pb: 6 to 9 O at 2.20–2.92 Å
   O: 1 P at 1.52–1.56 Å, 2 to 3 Pb at 2.20–2.92 Å

E) P-3, 195.0 Å³ per formula unit, relative energy 2.6 kcal/mol; a = 9.744 Å, c = 14.234 Å
   P: 4 O at 1.53–1.55 Å
   Pb: 6 to 9 O at 2.21–3.02 Å
   O: 1 P at 1.53–1.55 Å, 2 to 3 Pb at 2.21–3.02 Å

F) C2/c, 192.8 Å³ per formula unit, relative energy 0.0 kcal/mol; a = 10.873 Å, b = 8.747 Å, c = 8.828 Å, β = 113.3 °
   P: 4 O at 1.53–1.55 Å
   Pb: 6 to 7 O at 2.34–2.98 Å
   O: 1 P at 1.53–1.55 Å, 2 to 3 Pb at 2.34–2.98 Å

G) C2, 180.4 Å³ per formula unit, relative energy 1.7 kcal/mol; a = 9.030 Å, b = 5.964 Å, c = 7.349 Å, β = 114.2 °
   P: 4 O at 1.53–1.55 Å
   Pb: 5 to 8 O at 2.34–2.75 Å
   O: 1 P at 1.53–1.55 Å, 2 to 3 Pb at 2.34–2.75 Å

---

Crystal structures of Pb3Re3O10

a) I-4m2, 211.5 Å³ per formula unit, relative energy 0.0 kcal/mol
   Re: 6 O at 1.88–2.04 Å
   Pb: 7 to 8 O at 2.16–3.00 Å
   O: 0 to 2 Re at 1.88–2.04 Å, 2 to 4 Pb at 2.16–3.00 Å
b) I4_1/amd, 211.4 Å³ per formula unit, relative energy 1.2 kcal/mol
   Re: 6 O at 1.91–2.00 Å
   Pb: 7 to 8 O at 2.16–2.89 Å
   O: 0 to 2 Re at 1.91–2.00 Å, 2 to 4 Pb at 2.16–2.89 Å

---

Crystal structures of Pb3Te (±3 kJ/mol)

A) P6_3/mmc, 118.5 Å³ per formula unit, relative energy 5.3 kJ/mol
   Te: 12 Pb at 3.42–3.53 Å
   Pb: 8 Pb at 3.41–3.54 Å, 4 Te at 3.42–3.53 Å
B) I4/mmm, 119.5 Å³ per formula unit, relative energy 0.0 kJ/mol
   Te: 4 Pb at 3.32 Å
   Pb: 4 Te at 3.32 Å, 8 Pb at 3.58 Å
   Pb: 8 Pb at 3.32–3.58 Å